Relaxed crystal structures (computed, from a machine-learned potential, ±0.7 kcal/mol per atom)

### KMnO2
Space group P2_1/m (No. 11), 8 atoms in the conventional cell
Cell: a = 5.432 Å, b = 2.889 Å, c = 6.930 Å, β = 93.64 °
K ×2 at 0.7631 0.2500 0.1300; neighbours 6 O at 2.59–2.80 Å
Mn ×2 at 0.2945 0.7500 0.3807; neighbours 5 O at 1.93–2.24 Å
O ×2 at 0.2948 0.2500 0.5654; neighbours 3 Mn at 1.93–2.24 Å, 2 K at 2.59 Å
O ×2 at 0.2609 0.2500 0.1970; neighbours 2 Mn at 1.93 Å, 4 K at 2.68–2.80 Å
Volume 54.3 Å³ per formula unit, formation energy −182 kcal/mol

---

### KMn3O6
Space group C2/c (No. 15), 80 atoms in the conventional cell
Cell: a = 12.997 Å, b = 5.660 Å, c = 15.428 Å, β = 91.87 °
K ×8 at 0.0089 0.6604 0.0996; neighbours 6 O at 2.59–3.08 Å
Mn ×8 at 0.2489 0.6244 0.7502; neighbours 6 O at 1.91–2.24 Å
Mn ×8 at 0.2618 0.6260 0.0809; neighbours 6 O at 1.86–1.94 Å
Mn ×8 at 0.2551 0.1253 0.0814; neighbours 6 O at 1.88–1.94 Å
O ×8 at 0.3150 0.1265 0.3151; neighbours 3 Mn at 1.91 Å, 1 K at 2.61 Å
O ×8 at 0.3173 0.6244 0.3144; neighbours 3 Mn at 1.89–1.92 Å
O ×8 at 0.1636 0.8731 0.3726; neighbours 3 Mn at 1.86–2.24 Å, 1 K at 2.59 Å
O ×8 at 0.1621 0.3798 0.3733; neighbours 3 Mn at 1.87–2.24 Å, 1 K at 2.77 Å
O ×8 at 0.3231 0.8791 0.4716; neighbours 3 Mn at 1.93–1.94 Å, 2 K at 2.94–3.08 Å
O ×8 at 0.3239 0.3723 0.4705; neighbours 3 Mn at 1.91–1.94 Å, 1 K at 2.74 Å
Volume 141.8 Å³ per formula unit, formation energy −452 kcal/mol

---

### KMn4O8
Space group C2/m (No. 12), 26 atoms in the conventional cell
Cell: a = 9.870 Å, b = 5.699 Å, c = 7.209 Å, β = 116.79 °
K ×2 at 0.0000 0.0000 0.5000; neighbours 6 O at 2.76–2.78 Å
Mn ×4 at 0.2500 0.2500 0.0000; neighbours 6 O at 1.91 Å
Mn ×2 at 0.5000 0.5000 0.0000; neighbours 6 O at 1.91 Å
Mn ×2 at 0.5000 0.0000 0.0000; neighbours 6 O at 1.93 Å
O ×4 at 0.7834 0.0000 0.8483; neighbours 3 Mn at 1.91 Å
O ×4 at 0.2818 0.0000 0.8472; neighbours 3 Mn at 1.91–1.93 Å, 1 K at 2.78 Å
O ×8 at 0.5336 0.2517 0.8473; neighbours 3 Mn at 1.91 Å, 1 K at 2.76 Å
Volume 181.0 Å³ per formula unit, formation energy −579 kcal/mol